## Crystal structures (calculated, from a machine-learned potential, ±0.03 eV/atom)

Zn2O3F
Space group Pmn2_1 (No. 31), 12 atoms in the conventional cell
Cell: a = 3.436 Å, b = 3.704 Å, c = 11.136 Å
Zn ×2 at 0.0000 0.5984 0.3765; neighbours 2 O at 1.89 Å, 2 F at 2.08–2.16 Å
Zn ×2 at 0.5000 0.8022 0.6049; neighbours 5 O at 1.89–2.25 Å, 1 F at 2.02 Å
O ×2 at 0.0000 0.1232 0.6059; neighbours 1 O at 1.31 Å, 2 Zn at 2.09 Å
O ×2 at 0.5000 0.6177 0.4469; neighbours 3 Zn at 1.89 Å
O ×2 at 0.5000 0.5566 0.1561; neighbours 1 O at 1.31 Å, 2 Zn at 2.25 Å
F ×2 at 0.5000 0.8881 0.7836; neighbours 3 Zn at 2.02–2.16 Å
Volume 70.9 Å³ per formula unit, formation energy −1.276 eV/atom

ZnO2F2
Space group P-1 (No. 2), 5 atoms in the conventional cell
Cell: a = 2.978 Å, b = 4.128 Å, c = 10.412 Å, α = 82.91 °, β = 85.27 °, γ = 89.88 °
Zn ×1 at 0.0000 0.5000 0.0000; neighbours 4 F at 1.96 Å
O ×2 at 0.0542 0.2354 0.8112
F ×2 at 0.5242 0.7480 0.9131; neighbours 2 Zn at 1.96 Å
Volume 126.6 Å³ per formula unit, formation energy −0.421 eV/atom

ZnO2F2
Space group P1 (No. 1), 5 atoms in the conventional cell
Cell: a = 3.126 Å, b = 3.128 Å, c = 8.402 Å, α = 79.47 °, β = 79.83 °, γ = 60.02 °
Zn ×1 at 0.0033 0.1211 0.9996; neighbours 6 F at 2.04 Å
O ×1 at 0.4798 0.6059 0.5730; neighbours 1 O at 1.21 Å
O ×1 at 0.5083 0.6489 0.4264; neighbours 1 O at 1.21 Å
F ×1 at 0.7051 0.8269 0.8844; neighbours 3 Zn at 2.04 Å
F ×1 at 0.3015 0.4154 0.1148; neighbours 3 Zn at 2.04 Å
Volume 69.6 Å³ per formula unit, formation energy −1.555 eV/atom

## Crystal structures (±3 kJ/mol per atom)

### ZnO2F2
Space group C2/m (No. 12), 20 atoms in the conventional cell
Cell: a = 5.418 Å, b = 3.126 Å, c = 16.481 Å, β = 90.49 °
Zn ×4 at 0.9902 0.0000 0.7502; neighbours 6 F at 2.04 Å
O ×4 at 0.9879 0.0000 0.9637; neighbours 1 O at 1.20 Å
O ×4 at 0.0078 0.0000 0.5366; neighbours 1 O at 1.21 Å
F ×4 at 0.1583 0.5000 0.8077; neighbours 3 Zn at 2.04 Å
F ×4 at 0.8221 0.5000 0.6927; neighbours 3 Zn at 2.04 Å
Volume 69.8 Å³ per formula unit, formation energy -750 kJ/mol

---

### ZrO3F5
Space group Fdd2 (No. 43), 144 atoms in the conventional cell
Cell: a = 9.796 Å, b = 31.983 Å, c = 6.561 Å
Zr ×16 at 0.6851 0.5036 0.9506; neighbours 8 F at 1.93–2.25 Å
O ×16 at 0.9543 0.5949 0.2098; neighbours 1 O at 1.22 Å
O ×16 at 0.3706 0.6069 0.0138; neighbours 1 O at 1.32 Å
O ×16 at 0.9615 0.6142 0.3706; neighbours 2 O at 1.22–1.32 Å
F ×16 at 0.1380 0.5019 0.1416; neighbours 2 Zr at 2.08–2.15 Å
F ×16 at 0.7323 0.5622 0.9400; neighbours 1 Zr at 1.93 Å
F ×16 at 0.7521 0.9364 0.4211; neighbours 1 Zr at 2.25 Å
F ×16 at 0.9911 0.5358 0.4555; neighbours 2 Zr at 2.14–2.16 Å
F ×16 at 0.8618 0.9984 0.2581; neighbours 2 Zr at 2.07–2.15 Å
Volume 128.5 Å³ per formula unit, formation energy -1685 kJ/mol

---

### ZrO2F5
Space group P1 (No. 1), 16 atoms in the conventional cell
Cell: a = 5.794 Å, b = 5.962 Å, c = 7.039 Å, α = 91.79 °, β = 113.20 °, γ = 110.88 °
Zr ×1 at 0.8119 0.1847 0.9875; neighbours 8 F at 1.97–2.23 Å
Zr ×1 at 0.1914 0.8046 0.0008; neighbours 8 F at 1.98–2.18 Å
O ×1 at 0.4981 0.5414 0.4400; neighbours 1 O at 1.13 Å
O ×1 at 0.4511 0.5177 0.5817; neighbours 1 O at 1.13 Å
O ×1 at 0.9635 0.0681 0.5112; neighbours 1 O at 1.13 Å
O ×1 at 0.0367 0.9323 0.4662; neighbours 1 O at 1.13 Å
F ×1 at 0.9213 0.3063 0.2964; neighbours 1 Zr at 2.04 Å
F ×1 at 0.4000 0.7988 0.3207; neighbours 1 Zr at 2.10 Å
F ×1 at 0.0923 0.6844 0.7025; neighbours 1 Zr at 1.98 Å
F ×1 at 0.6014 0.1868 0.6900; neighbours 1 Zr at 1.97 Å
F ×1 at 0.1239 0.0488 0.1821; neighbours 2 Zr at 2.14–2.23 Å
F ×1 at 0.8859 0.9384 0.8120; neighbours 2 Zr at 2.15–2.18 Å
F ×1 at 0.5871 0.8422 0.0339; neighbours 2 Zr at 2.11–2.14 Å
F ×1 at 0.4233 0.1504 0.9725; neighbours 2 Zr at 2.09–2.15 Å
F ×1 at 0.8345 0.5584 0.0012; neighbours 2 Zr at 2.07–2.18 Å
F ×1 at 0.1776 0.4366 0.0013; neighbours 2 Zr at 2.08–2.17 Å
Volume 102.3 Å³ per formula unit, formation energy -1898 kJ/mol

---

### ZrOF4
Space group I-42d (No. 122), 48 atoms in the conventional cell
Cell: a = 8.467 Å, c = 9.742 Å
Zr ×8 at 0.6553 0.2500 0.6250; neighbours 6 F at 1.88–2.16 Å, 2 O at 2.58 Å
O ×8 at 0.0000 0.0000 0.1934; neighbours 2 Zr at 2.58 Å
F ×16 at 0.7948 0.3513 0.7464; neighbours 1 Zr at 1.88 Å
F ×16 at 0.7080 0.0414 0.7442; neighbours 2 Zr at 2.13–2.16 Å
Volume 87.3 Å³ per formula unit, formation energy -1578 kJ/mol